## Crystal structures (computed, machine-learned potential, ±3 kJ/mol per atom)

SiO2
Space group P4_2/nbc (No. 133), 48 atoms in the conventional cell, origin choice 2
Cell: a = 8.957 Å, c = 8.040 Å
Si ×16 at 0.5329 0.3058 0.6872; neighbours 4 O at 1.60–1.62 Å
O ×8 at 0.1193 0.1193 0.7500; neighbours 2 Si at 1.60 Å
O ×16 at 0.0735 0.6671 0.1928; neighbours 2 Si at 1.61 Å
O ×8 at 0.7500 0.0120 0.0000; neighbours 2 Si at 1.60 Å
Volume 40.3 Å³ per formula unit, formation energy −916 kJ/mol

SiO2
Space group P1 (No. 1), 54 atoms in the conventional cell
Cell: a = 7.108 Å, b = 7.110 Å, c = 20.482 Å, α = 89.95 °, β = 89.93 °, γ = 89.79 °
Si ×1 at 0.7449 0.4784 0.9246; neighbours 4 O at 1.60 Å
Si ×1 at 0.4753 0.3114 0.4230; neighbours 4 O at 1.60 Å
Si ×1 at 0.4769 0.7441 0.4242; neighbours 4 O at 1.60 Å
Si ×1 at 0.7399 0.4758 0.0771; neighbours 4 O at 1.60 Å
Si ×1 at 0.3069 0.4737 0.0757; neighbours 4 O at 1.60 Å
Si ×1 at 0.3120 0.4772 0.9231; neighbours 4 O at 1.60 Å
Si ×1 at 0.4754 0.3079 0.5757; neighbours 4 O at 1.60 Å
Si ×1 at 0.4776 0.7406 0.5766; neighbours 4 O at 1.60 Å
Si ×1 at 0.0280 0.7623 0.8656; neighbours 4 O at 1.60 Å
Si ×1 at 0.7603 0.0273 0.3652; neighbours 4 O at 1.60–1.62 Å
Si ×1 at 0.1729 0.0280 0.3826; neighbours 4 O at 1.61–1.62 Å
Si ×1 at 0.0250 0.1711 0.1174; neighbours 4 O at 1.61–1.62 Å
Si ×1 at 0.0224 0.7584 0.1349; neighbours 4 O at 1.60–1.62 Å
Si ×1 at 0.0287 0.1749 0.8822; neighbours 4 O at 1.60–1.62 Å
Si ×1 at 0.1731 0.0256 0.6175; neighbours 4 O at 1.61–1.62 Å
Si ×1 at 0.7604 0.0234 0.6345; neighbours 4 O at 1.60–1.62 Å
Si ×1 at 0.0109 0.0086 0.2500; neighbours 4 O at 1.61 Å
Si ×1 at 0.0091 0.0110 0.7500; neighbours 4 O at 1.61 Å
O ×1 at 0.7604 0.5273 0.0010; neighbours 2 Si at 1.61 Å
O ×1 at 0.5245 0.2904 0.4993; neighbours 2 Si at 1.61 Å
O ×1 at 0.5282 0.7598 0.5004; neighbours 2 Si at 1.61 Å
O ×1 at 0.2899 0.5248 0.9995; neighbours 2 Si at 1.61 Å
O ×1 at 0.8442 0.6430 0.8837; neighbours 2 Si at 1.60 Å
O ×1 at 0.6391 0.2123 0.3813; neighbours 2 Si at 1.60 Å
O ×1 at 0.2777 0.8451 0.4110; neighbours 2 Si at 1.61 Å
O ×1 at 0.8398 0.2766 0.0912; neighbours 2 Si at 1.61 Å
O ×1 at 0.2056 0.6362 0.1174; neighbours 2 Si at 1.60 Å
O ×1 at 0.2151 0.2780 0.9078; neighbours 2 Si at 1.60 Å
O ×1 at 0.2757 0.2102 0.5900; neighbours 2 Si at 1.61 Å
O ×1 at 0.6420 0.8376 0.6181; neighbours 2 Si at 1.60 Å
O ×1 at 0.2090 0.2737 0.0893; neighbours 2 Si at 1.61 Å
O ×1 at 0.2787 0.8410 0.5908; neighbours 2 Si at 1.61 Å
O ×1 at 0.6387 0.2069 0.6170; neighbours 2 Si at 1.60 Å
O ×1 at 0.2135 0.6417 0.8816; neighbours 2 Si at 1.60 Å
O ×1 at 0.8457 0.2796 0.9107; neighbours 2 Si at 1.61 Å
O ×1 at 0.8365 0.6398 0.1190; neighbours 2 Si at 1.60 Å
O ×1 at 0.6406 0.8432 0.3828; neighbours 2 Si at 1.60 Å
O ×1 at 0.2757 0.2143 0.4084; neighbours 2 Si at 1.61 Å
O ×1 at 0.5292 0.4648 0.9031; neighbours 2 Si at 1.60 Å
O ×1 at 0.4624 0.5284 0.4027; neighbours 2 Si at 1.60 Å
O ×1 at 0.5229 0.4609 0.0972; neighbours 2 Si at 1.60 Å
O ×1 at 0.4629 0.5240 0.5970; neighbours 2 Si at 1.60 Å
O ×1 at 0.0297 0.9582 0.9058; neighbours 2 Si at 1.61 Å
O ×1 at 0.9557 0.0287 0.4057; neighbours 2 Si at 1.61 Å
O ×1 at 0.0227 0.9541 0.0944; neighbours 2 Si at 1.61 Å
O ×1 at 0.9564 0.0238 0.5941; neighbours 2 Si at 1.61 Å
O ×1 at 0.0241 0.8136 0.7888; neighbours 2 Si at 1.61 Å
O ×1 at 0.8129 0.0245 0.2885; neighbours 2 Si at 1.61 Å
O ×1 at 0.1768 0.0237 0.3035; neighbours 2 Si at 1.61 Å
O ×1 at 0.0280 0.1745 0.1965; neighbours 2 Si at 1.61 Å
O ×1 at 0.0245 0.8106 0.2116; neighbours 2 Si at 1.61 Å
O ×1 at 0.0240 0.1776 0.8031; neighbours 2 Si at 1.61 Å
O ×1 at 0.1757 0.0268 0.6966; neighbours 2 Si at 1.61 Å
O ×1 at 0.8116 0.0246 0.7113; neighbours 2 Si at 1.61 Å
Volume 57.5 Å³ per formula unit, formation energy −908 kJ/mol

SiO2
Space group P2/m (No. 10), 72 atoms in the conventional cell
Cell: a = 8.889 Å, b = 8.261 Å, c = 14.939 Å, β = 94.64 °
Si ×4 at 0.3646 0.8106 0.8765; neighbours 4 O at 1.60 Å
Si ×4 at 0.6939 0.6904 0.9394; neighbours 4 O at 1.60 Å
Si ×4 at 0.3827 0.3137 0.3849; neighbours 4 O at 1.60 Å
Si ×4 at 0.7030 0.1880 0.4346; neighbours 4 O at 1.60 Å
Si ×4 at 0.1346 0.6846 0.7243; neighbours 4 O at 1.60 Å
Si ×4 at 0.8292 0.8136 0.7756; neighbours 4 O at 1.60 Å
O ×4 at 0.5317 0.7365 0.8905; neighbours 2 Si at 1.60 Å
O ×4 at 0.5322 0.2030 0.3896; neighbours 2 Si at 1.61 Å
O ×4 at 0.2782 0.7160 0.7943; neighbours 2 Si at 1.60 Å
O ×4 at 0.8227 0.7405 0.8752; neighbours 2 Si at 1.61 Å
O ×4 at 0.2850 0.2882 0.2914; neighbours 2 Si at 1.60 Å
O ×4 at 0.8183 0.2805 0.3752; neighbours 2 Si at 1.60 Å
O ×4 at 0.2795 0.7869 0.9670; neighbours 2 Si at 1.61 Å
O ×4 at 0.2827 0.2663 0.4662; neighbours 2 Si at 1.61 Å
O ×2 at 0.3720 0.0000 0.8531; neighbours 2 Si at 1.61 Å
O ×2 at 0.7006 0.5000 0.9601; neighbours 2 Si at 1.60 Å
O ×2 at 0.4344 0.5000 0.3934; neighbours 2 Si at 1.61 Å
O ×2 at 0.7475 0.0000 0.4412; neighbours 2 Si at 1.60 Å
O ×2 at 0.0797 0.5000 0.7312; neighbours 2 Si at 1.61 Å
O ×2 at 0.7781 0.0000 0.7736; neighbours 2 Si at 1.61 Å
O ×4 at 0.9986 0.8015 0.7468; neighbours 2 Si at 1.60 Å
Volume 45.6 Å³ per formula unit, formation energy −916 kJ/mol